Relaxed crystal structures (calculated, ±0.007 eV/atom)

C
Space group I4/mmm (No. 139), 40 atoms in the conventional cell
Cell: a = 11.658 Å, c = 6.781 Å
C ×8 at 0.6773 0.6773 0.5000; neighbours 4 C at 1.48 Å
C ×16 at 0.5515 0.6947 0.5000; neighbours 2 C at 1.20–1.48 Å
C ×16 at 0.2289 0.2289 0.8221; neighbours 2 C at 1.20–1.48 Å
Volume 23.0 Å³ per formula unit, formation energy 1.173 eV/atom

C
Space group Pa-3 (No. 205), 240 atoms in the conventional cell
Cell: a = 13.978 Å
C ×24 at 0.8978 0.2293 0.4666; neighbours 3 C at 1.39–1.45 Å
C ×24 at 0.9932 0.2470 0.4448; neighbours 3 C at 1.39–1.45 Å
C ×24 at 0.8702 0.2075 0.5641; neighbours 3 C at 1.39–1.45 Å
C ×24 at 0.0350 0.2068 0.3590; neighbours 3 C at 1.39–1.45 Å
C ×24 at 0.8401 0.1709 0.4033; neighbours 3 C at 1.39–1.45 Å
C ×24 at 0.0384 0.2231 0.6132; neighbours 3 C at 1.39–1.45 Å
C ×24 at 0.0649 0.2438 0.5196; neighbours 3 C at 1.39–1.45 Å
C ×24 at 0.9390 0.2044 0.6358; neighbours 3 C at 1.39–1.45 Å
C ×24 at 0.9797 0.1506 0.2984; neighbours 3 C at 1.39–1.45 Å
C ×24 at 0.8803 0.1324 0.3208; neighbours 3 C at 1.39–1.45 Å
Volume 11.4 Å³ per formula unit, formation energy 0.417 eV/atom

C
Space group P6_3/mmc (No. 194), 16 atoms in the conventional cell
Cell: a = 2.510 Å, c = 16.477 Å
C ×4 at 0.0000 0.0000 0.9533; neighbours 4 C at 1.54 Å
C ×4 at 0.6667 0.3333 0.2974; neighbours 4 C at 1.54–1.56 Å
C ×4 at 0.3333 0.6667 0.0779; neighbours 4 C at 1.54 Å
C ×4 at 0.3333 0.6667 0.3288; neighbours 4 C at 1.54 Å
Volume 5.6 Å³ per formula unit, formation energy 0.014 eV/atom

C
Space group Immm (No. 71), 120 atoms in the conventional cell
Cell: a = 9.002 Å, b = 9.100 Å, c = 15.031 Å
C ×16 at 0.2472 0.7861 0.9511; neighbours 3 C at 1.38–1.47 Å
C ×8 at 0.5000 0.9133 0.9473; neighbours 4 C at 1.52–1.58 Å
C ×16 at 0.9196 0.7473 0.6701; neighbours 3 C at 1.39–1.45 Å
C ×16 at 0.1657 0.6597 0.9224; neighbours 3 C at 1.38–1.51 Å
C ×16 at 0.1575 0.1280 0.6982; neighbours 3 C at 1.39–1.44 Å
C ×16 at 0.2133 0.4190 0.8494; neighbours 3 C at 1.38–1.47 Å
C ×8 at 0.4230 0.5000 0.7720; neighbours 3 C at 1.39–1.44 Å
C ×16 at 0.6304 0.8355 0.9042; neighbours 3 C at 1.38–1.52 Å
C ×8 at 0.5875 0.9124 0.5000; neighbours 4 C at 1.51–1.59 Å
Volume 10.3 Å³ per formula unit, formation energy 0.410 eV/atom

C
Space group R-3m (No. 166), 6 atoms in the conventional cell
Cell: a = 2.456 Å, c = 9.973 Å
C ×6 at 0.0000 0.0000 0.6666; neighbours 3 C at 1.42 Å
Volume 8.7 Å³ per formula unit, formation energy 0.000 eV/atom

C
Space group P2_1/m (No. 11), 20 atoms in the conventional cell
Cell: a = 9.861 Å, b = 2.456 Å, c = 9.916 Å, β = 118.79 °
C ×2 at 0.2972 0.7500 0.1053; neighbours 3 C at 1.42 Å
C ×2 at 0.6173 0.7500 0.2257; neighbours 3 C at 1.42 Å
C ×2 at 0.7605 0.7500 0.3648; neighbours 3 C at 1.42 Å
C ×2 at 0.8626 0.7500 0.8096; neighbours 3 C at 1.42 Å
C ×2 at 0.6275 0.7500 0.8891; neighbours 3 C at 1.42 Å
C ×2 at 0.4641 0.7500 0.8274; neighbours 3 C at 1.42 Å
C ×2 at 0.1836 0.7500 0.5550; neighbours 3 C at 1.42 Å
C ×2 at 0.1150 0.7500 0.3919; neighbours 3 C at 1.42 Å
C ×2 at 0.1776 0.7500 0.1463; neighbours 3 C at 1.42 Å
C ×2 at 0.8948 0.7500 0.6845; neighbours 3 C at 1.42 Å
Volume 10.5 Å³ per formula unit, formation energy 0.203 eV/atom

* * *

Relaxed crystal structures (±0.007 eV per atom)

### C
Space group P-1 (No. 2), 2 atoms in the conventional cell
Cell: a = 2.456 Å, b = 2.456 Å, c = 11.428 Å, α = 86.79 °, β = 85.28 °, γ = 60.00 °
C ×2 at 0.6667 0.6667 0.0000; neighbours 3 C at 1.42 Å
Volume 29.7 Å³ per formula unit, formation energy 0.06 eV per formula unit

### C
Space group P2_1/c (No. 14), 48 atoms in the conventional cell
Cell: a = 7.372 Å, b = 3.536 Å, c = 17.118 Å, β = 107.19 °
C ×4 at 0.8359 0.2731 0.6289; neighbours 3 C at 1.39–1.46 Å
C ×4 at 0.9905 0.4291 0.6021; neighbours 3 C at 1.37–1.57 Å
C ×4 at 0.9389 0.4173 0.5186; neighbours 3 C at 1.36 Å
C ×4 at 0.7882 0.2909 0.4567; neighbours 3 C at 1.35–1.43 Å
C ×4 at 0.8122 0.3680 0.3781; neighbours 3 C at 1.39–1.57 Å
C ×4 at 0.6557 0.2707 0.3131; neighbours 3 C at 1.39–1.49 Å
C ×4 at 0.4968 0.0645 0.3308; neighbours 3 C at 1.43–1.49 Å
C ×4 at 0.3440 0.8715 0.2710; neighbours 3 C at 1.38–1.48 Å
C ×4 at 0.1891 0.7526 0.2937; neighbours 2 C at 1.38–1.39 Å
C ×4 at 0.6674 0.1373 0.5659; neighbours 3 C at 1.41–1.46 Å
C ×4 at 0.6405 0.1470 0.4788; neighbours 3 C at 1.35–1.45 Å
C ×4 at 0.4850 0.0250 0.4124; neighbours 3 C at 1.41–1.43 Å
Volume 8.9 Å³ per formula unit, formation energy 0.51 eV per formula unit

### C
Space group C2/m (No. 12), 16 atoms in the conventional cell
Cell: a = 9.138 Å, b = 2.512 Å, c = 4.130 Å, β = 96.99 °
C ×4 at 0.0573 0.0000 0.8796; neighbours 4 C at 1.53–1.57 Å
C ×4 at 0.0583 0.5000 0.6537; neighbours 4 C at 1.56–1.61 Å
C ×4 at 0.2142 0.0000 0.0592; neighbours 4 C at 1.50–1.53 Å
C ×4 at 0.2286 0.5000 0.5854; neighbours 4 C at 1.50–1.61 Å
Volume 5.9 Å³ per formula unit, formation energy 0.19 eV per formula unit

### C
Space group P6_3/mmc (No. 194), 12 atoms in the conventional cell
Cell: a = 2.509 Å, c = 12.372 Å
C ×4 at 0.6667 0.3333 0.3549; neighbours 4 C at 1.54 Å
C ×4 at 0.6667 0.3333 0.0208; neighbours 4 C at 1.54 Å
C ×4 at 0.0000 0.0000 0.6869; neighbours 4 C at 1.54–1.56 Å
Volume 5.6 Å³ per formula unit, formation energy 0.02 eV per formula unit

### C
Space group P6_3/mmc (No. 194), 4 atoms in the conventional cell
Cell: a = 2.500 Å, c = 4.161 Å
C ×4 at 0.3333 0.6667 0.0627; neighbours 4 C at 1.53–1.56 Å
Volume 5.6 Å³ per formula unit, formation energy 0.04 eV per formula unit

### C
Space group P2/c (No. 13), 2 atoms in the conventional cell
Cell: a = 3.414 Å, b = 1.279 Å, c = 6.782 Å, β = 120.00 °
C ×2 at 0.5000 0.6396 0.7500; neighbours 2 C at 1.28 Å
Volume 12.8 Å³ per formula unit, formation energy 1.12 eV per formula unit

### C
Space group I4/mmm (No. 139), 24 atoms in the conventional cell
Cell: a = 6.539 Å, c = 6.736 Å
C ×8 at 0.3769 0.6231 0.5000; neighbours 4 C at 1.45–1.61 Å
C ×16 at 0.7873 0.2127 0.1767; neighbours 2 C at 1.20–1.45 Å
Volume 12.0 Å³ per formula unit, formation energy 0.98 eV per formula unit

### C
Space group P1 (No. 1), 100 atoms in the conventional cell
Cell: a = 9.964 Å, b = 10.004 Å, c = 10.353 Å, α = 94.07 °, β = 90.24 °, γ = 92.99 °
C: neighbours 1 to 4 C at 1.27–1.65 Å
Volume 10.3 Å³ per formula unit, formation energy 1.01 eV per formula unit